# Relaxed crystal structure (calculated, ±3 kJ/mol per atom)

### MgMnSb2O6
Space group R3 (No. 146), 30 atoms in the conventional cell
Cell: a = 5.456 Å, c = 13.978 Å
Mg ×3 at 0.6667 0.3333 0.2810; neighbours 6 O at 2.13–2.18 Å
Mn ×3 at 0.6667 0.3333 0.4950; neighbours 6 O at 2.14–2.23 Å
Sb ×3 at 0.0000 0.0000 0.4381; neighbours 6 O at 2.18–2.38 Å
Sb ×3 at 0.3333 0.6667 0.3177; neighbours 6 O at 1.93–2.06 Å
O ×9 at 0.6097 0.9434 0.2174; neighbours 2 Sb at 2.06–2.18 Å, 1 Mn at 2.14 Å, 1 Mg at 2.18 Å
O ×9 at 0.5930 0.5806 0.3830; neighbours 2 Sb at 1.93–2.38 Å, 1 Mg at 2.13 Å, 1 Mn at 2.23 Å
Volume 120.1 Å³ per formula unit, formation energy -1859 kJ/mol


# Crystal structures of MgMn2Sb4O12 (±3 kcal/mol)

A) P1, 230.7 Å³ per formula unit, relative energy 19.7 kcal/mol; a = 4.778 Å, b = 4.894 Å, c = 10.043 Å, α = 81.9 °, β = 82.9 °, γ = 88.1 °
   Mg: 5 O at 1.93–2.20 Å
   Mn: 5 to 6 O at 2.05–2.30 Å
   Sb: 4 to 6 O at 1.89–2.27 Å
   O: 1 to 2 Sb at 1.89–2.27 Å, 0 to 1 Mn at 2.05–2.30 Å, 0 to 1 Mg at 1.93–2.20 Å
B) P1, 244.6 Å³ per formula unit, relative energy 4.6 kcal/mol; a = 6.083 Å, b = 6.344 Å, c = 6.847 Å, α = 78.0 °, β = 71.3 °, γ = 88.1 °
   Mg: 6 O at 2.06–2.22 Å
   Mn: 5 to 6 O at 2.05–2.41 Å
   Sb: 4 to 6 O at 1.90–2.41 Å
   O: 1 to 2 Sb at 1.90–2.41 Å, 0 to 1 Mg at 2.06–2.22 Å, 0 to 2 Mn at 2.05–2.41 Å
C) P2, 235.1 Å³ per formula unit, relative energy 30.9 kcal/mol; a = 4.775 Å, b = 10.303 Å, c = 4.783 Å, β = 92.4 °
   Mg: 4 O at 1.97–2.02 Å
   Mn: 4 to 6 O at 2.01–2.20 Å
   Sb: 4 to 6 O at 1.95–2.16 Å
   O: 0 to 1 Mg at 1.97–2.02 Å, 1 to 2 Sb at 1.95–2.16 Å, 0 to 1 Mn at 2.01–2.20 Å
D) P-1, 235.6 Å³ per formula unit, relative energy 0.0 kcal/mol; a = 5.886 Å, b = 6.020 Å, c = 7.339 Å, α = 71.6 °, β = 74.0 °, γ = 78.9 °
   Mg: 6 O at 2.02–2.10 Å
   Mn: 5 O at 2.05–2.30 Å
   Sb: 4 to 6 O at 1.93–2.23 Å
   O: 1 to 2 Sb at 1.93–2.23 Å, 0 to 2 Mn at 2.05–2.30 Å, 0 to 1 Mg at 2.02–2.10 Å
E) P1, 244.3 Å³ per formula unit, relative energy 5.2 kcal/mol; a = 6.026 Å, b = 6.135 Å, c = 7.135 Å, α = 74.6 °, β = 73.9 °, γ = 85.3 °
   Mg: 6 O at 2.03–2.17 Å
   Mn: 5 O at 2.04–2.29 Å
   Sb: 4 to 6 O at 1.90–2.44 Å
   O: 1 to 3 Sb at 1.90–2.44 Å, 0 to 1 Mg at 2.03–2.17 Å, 0 to 2 Mn at 2.04–2.29 Å


# Relaxed crystal structures (±0.7 kcal/mol per atom)

MnSb2O6
Space group C2/m (No. 12), 36 atoms in the conventional cell
Cell: a = 9.067 Å, b = 6.783 Å, c = 7.269 Å, β = 110.71 °
Mn ×4 at 0.8400 0.5000 0.8432; neighbours 6 O at 2.03–2.19 Å
Sb ×2 at 0.5000 0.5000 0.0000; neighbours 6 O at 1.98–2.01 Å
Sb ×2 at 0.5000 0.5000 0.5000; neighbours 6 O at 1.94–2.08 Å
Sb ×4 at 0.1728 0.5000 0.6776; neighbours 6 O at 1.86–2.10 Å
O ×4 at 0.7245 0.5000 0.5223; neighbours 2 Sb at 1.98 Å, 1 Mn at 2.19 Å
O ×4 at 0.0670 0.5000 0.8556; neighbours 1 Sb at 1.86 Å, 2 Mn at 2.03–2.05 Å
O ×4 at 0.4087 0.5000 0.2147; neighbours 2 Sb at 1.94–2.01 Å, 1 Mn at 2.14 Å
O ×4 at 0.5000 0.1932 0.5000; neighbours 3 Sb at 2.08–2.10 Å
O ×8 at 0.8370 0.8136 0.8406; neighbours 2 Sb at 1.98 Å, 1 Mn at 2.13 Å
Volume 104.5 Å³ per formula unit, formation energy -361 kcal/mol

MnSb2O6
Space group P4_2/mnm (No. 136), 18 atoms in the conventional cell
Cell: a = 4.700 Å, c = 9.358 Å
Mn ×2 at 0.5000 0.5000 0.0000; neighbours 6 O at 2.10–2.14 Å
Sb ×4 at 0.5000 0.5000 0.6677; neighbours 6 O at 1.98–1.99 Å
O ×4 at 0.6845 0.3155 0.5000; neighbours 2 Sb at 1.99 Å, 1 Mn at 2.10 Å
O ×8 at 0.7021 0.2979 0.8225; neighbours 2 Sb at 1.98 Å, 1 Mn at 2.14 Å
Volume 103.4 Å³ per formula unit, formation energy -373 kcal/mol
Same arrangement of atoms: BaCa2I6, NiBi2O6, Rh2UO6, SrCa2I6

Mn3SbO8
Space group P4_32_12 (No. 96), 48 atoms in the conventional cell
Cell: a = 8.190 Å, c = 8.480 Å
Mn ×4 at 0.3584 0.6416 0.2500; neighbours 6 O at 1.94–2.16 Å
Mn ×8 at 0.3802 0.8846 0.5030; neighbours 6 O at 1.89–1.96 Å
Sb ×4 at 0.3770 0.3770 0.0000; neighbours 6 O at 1.96–2.02 Å
O ×8 at 0.3469 0.6148 0.9966; neighbours 2 Mn at 1.90–2.16 Å, 1 Sb at 1.96 Å
O ×8 at 0.3517 0.4011 0.2343; neighbours 2 Mn at 1.91–1.98 Å, 1 Sb at 2.01 Å
O ×8 at 0.3750 0.1165 0.5300; neighbours 3 Mn at 1.89–1.94 Å
O ×8 at 0.3692 0.8881 0.7333; neighbours 2 Mn at 1.91–1.96 Å, 1 Sb at 2.02 Å
Volume 142.2 Å³ per formula unit, formation energy -461 kcal/mol


# Relaxed crystal structures (±0.05 eV per atom)

MnSb
Space group F-43m (No. 216), 8 atoms in the conventional cell
Cell: a = 6.192 Å
Mn ×4 at 0.5000 0.5000 0.0000
Sb ×4 at 0.2500 0.7500 0.7500
Volume 59.4 Å³ per formula unit, formation energy 0.45 eV per formula unit

---

Mn7Sb4
Space group P-6m2 (No. 187), 11 atoms in the conventional cell
Cell: a = 4.533 Å, c = 11.151 Å
Mn ×2 at 0.6667 0.3333 0.3750
Mn ×2 at 0.6667 0.3333 0.8753
Mn ×1 at 0.3333 0.6667 0.0000
Mn ×2 at 0.0000 0.0000 0.2540
Sb ×2 at 0.3333 0.6667 0.2483
Sb ×1 at 0.0000 0.0000 0.5000
Sb ×1 at 0.0000 0.0000 0.0000
Volume 198.4 Å³ per formula unit, formation energy -0.33 eV per formula unit

---

Mn14Sb13
Space group C2/c (No. 15), 108 atoms in the conventional cell
Cell: a = 16.863 Å, b = 7.202 Å, c = 18.989 Å, β = 106.60 °
Mn ×8 at 0.4199 0.0057 0.1138
Mn ×8 at 0.3054 0.4975 0.0358
Mn ×8 at 0.1148 0.0026 0.0775
Mn ×4 at 0.5000 0.0000 0.0000
Mn ×8 at 0.4617 0.4966 0.8085
Mn ×8 at 0.8447 0.4943 0.7293
Mn ×8 at 0.7735 0.5012 0.8467
Mn ×4 at 0.5000 0.1645 0.7500
Sb ×8 at 0.2678 0.1706 0.0964
Sb ×8 at 0.1532 0.6699 0.0189
Sb ×8 at 0.4613 0.3354 0.0580
Sb ×8 at 0.9258 0.6638 0.8634
Sb ×8 at 0.8077 0.1641 0.7882
Sb ×8 at 0.6240 0.3414 0.8320
Sb ×4 at 0.5000 0.8105 0.7500
Volume 552.6 Å³ per formula unit, formation energy -4.08 eV per formula unit

---

Mn2Sb
Space group P4/nmm (No. 129), 6 atoms in the conventional cell, origin choice 2
Cell: a = 4.041 Å, c = 6.654 Å
Mn ×2 at 0.7500 0.2500 0.0000
Mn ×2 at 0.7500 0.7500 0.3002
Sb ×2 at 0.7500 0.7500 0.7200
Volume 54.3 Å³ per formula unit, formation energy -0.39 eV per formula unit


# Crystal structures of Mn3SbO8 (±1.9 kcal/mol)

a) R-3m, 133.4 Å³ per formula unit, relative energy 23.1 kcal/mol
   Mn: 6 O at 1.94 Å
   Sb: 6 O at 1.99 Å
   O: 2 to 3 Mn at 1.94 Å, 0 to 1 Sb at 1.99 Å

b) P-1, 134.6 Å³ per formula unit, relative energy 21.4 kcal/mol
   Mn: 6 O at 1.89–2.12 Å
   Sb: 6 O at 1.95–2.02 Å
   O: 2 to 3 Mn at 1.89–2.12 Å, 0 to 1 Sb at 1.95–2.02 Å

c) Cmc2_1, 130.9 Å³ per formula unit, relative energy 0.0 kcal/mol
   Mn: 6 O at 1.88–2.08 Å
   Sb: 6 O at 1.94–2.06 Å
   O: 2 to 3 Mn at 1.88–2.08 Å, 0 to 1 Sb at 1.94–2.06 Å

d) P4_32_12, 142.2 Å³ per formula unit, relative energy 23.5 kcal/mol
   Mn: 6 O at 1.89–2.16 Å
   Sb: 6 O at 1.96–2.02 Å
   O: 2 to 3 Mn at 1.89–2.16 Å, 0 to 1 Sb at 1.96–2.02 Å


# Crystal structures of Li4Mn3SbO8 (±7 meV/atom)

a) C2/c, 157.5 Å³ per formula unit, energy above the lowest 0 meV/atom
   Li: 5 to 6 O at 2.01–2.33 Å
   Mn: 6 O at 1.89–2.22 Å
   Sb: 6 O at 1.99–2.01 Å
   O: 2 to 3 Mn at 1.89–2.22 Å, 2 to 3 Li at 2.01–2.33 Å, 0 to 1 Sb at 1.99–2.01 Å

b) Pc, 157.4 Å³ per formula unit, energy above the lowest 0 meV/atom
   Li: 4 to 6 O at 2.04–2.29 Å
   Mn: 6 O at 1.88–2.25 Å
   Sb: 6 O at 1.99 Å
   O: 2 to 3 Mn at 1.88–2.25 Å, 2 to 3 Li at 2.04–2.29 Å, 0 to 1 Sb at 1.99 Å

c) P-1, 156.7 Å³ per formula unit, energy above the lowest 6 meV/atom
   Li: 6 O at 2.09–2.38 Å
   Mn: 6 O at 1.90–2.26 Å
   Sb: 6 O at 1.98–2.02 Å
   O: 2 to 3 Mn at 1.90–2.26 Å, 3 Li at 2.09–2.38 Å, 0 to 1 Sb at 1.98–2.02 Å